Relaxed crystal structure (calculated, machine-learned potential, ±5 kJ/mol per atom)

BaH6F8
Space group P-62c (No. 190), 60 atoms in the conventional cell
Cell: a = 7.752 Å, c = 12.467 Å
Ba ×4 at 0.6667 0.3333 0.5624; neighbours 12 F at 2.82 Å
H ×12 at 0.6133 0.7226 0.6632; neighbours 1 F at 0.99 Å
H ×6 at 0.8256 0.0000 0.0000; neighbours 1 F at 0.99 Å
H ×6 at 0.0323 0.7084 0.2500; neighbours 1 F at 0.99 Å
F ×6 at 0.6766 0.8441 0.7500
F ×12 at 0.4383 0.0663 0.1025; neighbours 1 H at 0.99 Å, 2 Ba at 2.83 Å
F ×6 at 0.7304 0.1695 0.7500; neighbours 1 H at 0.99 Å, 2 Ba at 2.82 Å
F ×6 at 0.0000 0.6984 0.5000; neighbours 1 H at 0.99 Å, 2 Ba at 2.82 Å
F ×2 at 0.0000 0.0000 0.5000
Volume 162.2 Å³ per formula unit, formation energy -3232 kJ/mol

* * *

Relaxed crystal structure (±1.2 kcal/mol per atom)

### Er3Ir
Space group Pnma (No. 62), 16 atoms in the conventional cell
Cell: a = 7.192 Å, b = 9.024 Å, c = 6.236 Å
Er ×8; neighbours 3 Ir at 2.82–3.13 Å, 11 Er at 3.42–3.94 Å
Er ×4; neighbours 3 Ir at 2.73–3.78 Å, 12 Er at 3.43–3.94 Å
Ir ×4; neighbours 9 Er at 2.73–3.78 Å
Volume 101.2 Å³ per formula unit, formation energy −53 kcal/mol